Crystal structures (computed, from a machine-learned potential, ±0.7 kcal/mol per atom)

### Ba5Bi5O13
Space group P1 (No. 1), 46 atoms in the conventional cell
Cell: a = 5.974 Å, b = 6.299 Å, c = 24.941 Å, α = 86.76 °, β = 83.84 °, γ = 61.78 °
Ba ×1 at 0.6580 0.0074 0.1522; neighbours 8 O at 2.67–3.57 Å
Ba ×1 at 0.1888 0.5678 0.3451; neighbours 9 O at 2.67–3.59 Å
Ba ×1 at 0.7689 0.1282 0.5471; neighbours 11 O at 2.67–3.51 Å
Ba ×1 at 0.5011 0.7051 0.7509; neighbours 9 O at 2.66–3.31 Å
Ba ×1 at 0.2019 0.3068 0.9536; neighbours 9 O at 2.64–3.59 Å
Ba ×1 at 0.9052 0.3158 0.2501; neighbours 10 O at 2.65–3.63 Å
Ba ×1 at 0.4466 0.8477 0.4547; neighbours 11 O at 2.63–3.51 Å
Ba ×1 at 0.1257 0.4263 0.6525; neighbours 8 O at 2.67–3.30 Å
Ba ×1 at 0.8530 0.9989 0.8529; neighbours 8 O at 2.70–3.29 Å
Ba ×1 at 0.4630 0.6616 0.0418; neighbours 9 O at 2.65–3.50 Å
Bi ×1 at 0.0557 0.3836 0.1062; neighbours 5 O at 2.02–2.62 Å
Bi ×1 at 0.5564 0.9386 0.3024; neighbours 5 O at 2.09–2.69 Å
Bi ×1 at 0.1106 0.4880 0.5001; neighbours 6 O at 2.06–2.21 Å
Bi ×1 at 0.8246 0.0636 0.6992; neighbours 5 O at 2.11–2.61 Å
Bi ×1 at 0.5482 0.6372 0.8942; neighbours 5 O at 2.02–2.51 Å
Bi ×1 at 0.2803 0.6635 0.1962; neighbours 5 O at 2.07–2.73 Å
Bi ×1 at 0.8174 0.2082 0.3968; neighbours 5 O at 2.07–2.75 Å
Bi ×1 at 0.4493 0.7746 0.6042; neighbours 5 O at 2.07–2.73 Å
Bi ×1 at 0.1718 0.3503 0.8022; neighbours 5 O at 2.10–2.62 Å
Bi ×1 at 0.8173 0.0107 0.0023; neighbours 6 O at 2.13–2.60 Å
O ×1 at 0.4644 0.2337 0.2505; neighbours 2 Bi at 2.09–2.73 Å, 4 Ba at 2.76–3.13 Å
O ×1 at 0.9868 0.7566 0.4427; neighbours 2 Bi at 2.06–2.75 Å, 4 Ba at 2.67–3.32 Å
O ×1 at 0.5845 0.4288 0.6360; neighbours 2 Bi at 2.07–2.61 Å, 4 Ba at 2.73–3.30 Å
O ×1 at 0.3079 0.0058 0.8385; neighbours 2 Bi at 2.11–2.51 Å, 4 Ba at 2.72–3.36 Å
O ×1 at 0.9849 0.7252 0.0734; neighbours 2 Bi at 2.12–2.39 Å, 3 Ba at 2.67–3.50 Å
O ×1 at 0.9283 0.7294 0.2507; neighbours 2 Bi at 2.25–2.27 Å, 4 Ba at 2.67–3.63 Å
O ×1 at 0.4634 0.2829 0.4575; neighbours 2 Bi at 2.08–2.33 Å, 4 Ba at 2.80–3.51 Å
O ×1 at 0.2192 0.6885 0.5444; neighbours 2 Bi at 2.08–2.38 Å, 4 Ba at 2.80–3.51 Å
O ×1 at 0.9245 0.2838 0.7479; neighbours 2 Bi at 2.21–2.30 Å, 3 Ba at 2.66–3.20 Å
O ×1 at 0.4650 0.2105 0.0496; neighbours 2 Bi at 2.13–2.46 Å, 4 Ba at 2.83–3.48 Å
O ×1 at 0.6254 0.8693 0.9567; neighbours 2 Bi at 2.18–2.41 Å, 4 Ba at 2.73–3.59 Å
O ×1 at 0.1116 0.0149 0.1680; neighbours 2 Bi at 2.07–2.62 Å, 3 Ba at 2.65–3.22 Å
O ×1 at 0.6336 0.5548 0.3661; neighbours 2 Bi at 2.07–2.69 Å, 4 Ba at 2.73–3.34 Å
O ×1 at 0.2001 0.2181 0.5574; neighbours 2 Bi at 2.06–2.73 Å, 4 Ba at 2.67–3.29 Å
O ×1 at 0.9800 0.7689 0.7528; neighbours 2 Bi at 2.11–2.62 Å, 4 Ba at 2.81–3.17 Å
O ×1 at 0.7472 0.3026 0.9370; neighbours 2 Bi at 2.15–2.30 Å, 4 Ba at 2.74–3.30 Å
O ×1 at 0.6698 0.5688 0.1473; neighbours 2 Bi at 2.19–2.33 Å, 4 Ba at 2.74–3.57 Å
O ×1 at 0.4180 0.7425 0.2627; neighbours 2 Bi at 2.11 Å, 3 Ba at 2.81–3.48 Å
O ×1 at 0.1587 0.1504 0.3428; neighbours 2 Bi at 2.21–2.25 Å, 4 Ba at 2.72–3.59 Å
O ×1 at 0.9676 0.2747 0.4613; neighbours 2 Bi at 2.07–2.21 Å, 3 Ba at 2.67–3.49 Å
O ×1 at 0.7182 0.6991 0.5383; neighbours 2 Bi at 2.08–2.21 Å, 3 Ba at 2.63–3.46 Å
O ×1 at 0.6917 0.8392 0.6527; neighbours 2 Bi at 2.17–2.33 Å, 3 Ba at 2.67–3.23 Å
O ×1 at 0.4449 0.2151 0.7355; neighbours 2 Bi at 2.10–2.12 Å, 3 Ba at 2.80–3.31 Å
O ×1 at 0.4458 0.4339 0.8404; neighbours 2 Bi at 2.22–2.25 Å, 3 Ba at 2.70–3.27 Å
O ×1 at 0.2213 0.7222 0.9418; neighbours 2 Bi at 2.02–2.60 Å, 3 Ba at 2.67–3.13 Å
O ×1 at 0.9290 0.2965 0.0432; neighbours 2 Bi at 2.02–2.49 Å, 2 Ba at 2.64 Å
Volume 411.1 Å³ per formula unit, formation energy -1068 kcal/mol

---

### Ba8Bi4O17
Space group Cm (No. 8), 58 atoms in the conventional cell
Cell: a = 19.651 Å, b = 8.721 Å, c = 6.255 Å, β = 107.19 °
Ba ×4 at 0.1801 0.7626 0.1782; neighbours 9 O at 2.66–3.57 Å
Ba ×4 at 0.4866 0.2544 0.4406; neighbours 10 O at 2.63–3.56 Å
Ba ×4 at 0.3496 0.2367 0.8288; neighbours 10 O at 2.67–3.29 Å
Ba ×2 at 0.0247 0.5000 0.9613; neighbours 7 O at 2.46–3.22 Å
Ba ×2 at 0.1580 0.0000 0.6618; neighbours 6 O at 2.48–2.80 Å
Bi ×2 at 0.3330 0.5000 0.3095; neighbours 6 O at 2.12–2.60 Å
Bi ×2 at 0.1712 0.5000 0.6782; neighbours 5 O at 2.02–2.15 Å
Bi ×2 at 0.3378 0.0000 0.3125; neighbours 6 O at 2.07–2.11 Å
Bi ×2 at 0.0015 0.0000 0.9935; neighbours 6 O at 2.04–2.30 Å
O ×4 at 0.1231 0.6969 0.7337; neighbours 1 Bi at 2.04 Å, 4 Ba at 2.73–3.22 Å
O ×2 at 0.2274 0.5000 0.0300; neighbours 2 Bi at 2.15–2.28 Å, 2 Ba at 2.73 Å
O ×2 at 0.1156 0.5000 0.3427; neighbours 1 Bi at 2.06 Å, 5 Ba at 2.52–3.56 Å
O ×2 at 0.2651 0.5000 0.6086; neighbours 2 Bi at 2.02–2.60 Å, 4 Ba at 2.93–3.55 Å
O ×2 at 0.4392 0.5000 0.6507; neighbours 2 Bi at 2.13–2.51 Å, 4 Ba at 2.81–3.28 Å
O ×2 at 0.3974 0.5000 0.0910; neighbours 2 Bi at 2.12–2.30 Å, 4 Ba at 2.82–3.19 Å
O ×4 at 0.4902 0.2678 0.9999; neighbours 1 Bi at 2.04 Å, 5 Ba at 2.46–3.57 Å
O ×4 at 0.3345 0.2418 0.3152; neighbours 2 Bi at 2.11–2.25 Å, 4 Ba at 2.86–3.14 Å
O ×2 at 0.0483 0.0000 0.3393; neighbours 1 Bi at 2.08 Å, 3 Ba at 2.48–2.63 Å
O ×2 at 0.4120 0.0000 0.6301; neighbours 1 Bi at 2.09 Å, 5 Ba at 2.55–3.08 Å
O ×2 at 0.2674 0.0000 0.9918; neighbours 1 Bi at 2.07 Å, 5 Ba at 2.50–3.13 Å
O ×2 at 0.2520 0.0000 0.4506; neighbours 1 Bi at 2.11 Å, 5 Ba at 2.57–3.29 Å
O ×2 at 0.1034 0.0000 0.9720; neighbours 1 Bi at 2.04 Å, 3 Ba at 2.48–2.66 Å
O ×2 at 0.4225 0.0000 0.1734; neighbours 1 Bi at 2.09 Å, 5 Ba at 2.71–3.02 Å
Volume 512.1 Å³ per formula unit, formation energy -1483 kcal/mol

---

### BaBiO3
Space group C2/m (No. 12), 20 atoms in the conventional cell
Cell: a = 10.567 Å, b = 6.100 Å, c = 6.172 Å, β = 125.37 °
Ba ×4 at 0.7489 0.5000 0.2432; neighbours 12 O at 2.69–3.48 Å
Bi ×2 at 0.5000 0.5000 0.5000; neighbours 6 O at 2.29 Å
Bi ×2 at 0.5000 0.0000 0.0000; neighbours 6 O at 2.10 Å
O ×8 at 0.4617 0.7584 0.1992; neighbours 2 Bi at 2.10–2.29 Å, 4 Ba at 2.80–3.34 Å
O ×4 at 0.2613 0.0000 0.6914; neighbours 2 Bi at 2.10–2.29 Å, 4 Ba at 2.69–3.48 Å
Volume 81.1 Å³ per formula unit, formation energy -231 kcal/mol


Crystal structures (±3 kJ/mol per atom)

### Ba2BiV2PO11
Space group P2_1/c (No. 14), 68 atoms in the conventional cell
Cell: a = 12.153 Å, b = 7.694 Å, c = 10.811 Å, β = 102.88 °
Ba ×4 at 0.7184 0.7335 0.0540; neighbours 12 O at 2.78–3.27 Å
Ba ×4 at 0.9435 0.2516 0.1103; neighbours 11 O at 2.78–3.01 Å
V ×4 at 0.1866 0.5172 0.1694; neighbours 4 O at 1.66–1.81 Å
V ×4 at 0.8163 0.4831 0.3256; neighbours 4 O at 1.66–1.80 Å
Bi ×4 at 0.5016 0.5004 0.2755; neighbours 8 O at 2.24–2.88 Å
P ×4 at 0.5968 0.2560 0.0238; neighbours 4 O at 1.50–1.59 Å
O ×4 at 0.3205 0.4336 0.1918; neighbours 1 V at 1.72 Å, 1 Bi at 2.24 Å, 2 Ba at 2.90–3.27 Å
O ×4 at 0.7014 0.3664 0.0500; neighbours 1 P at 1.50 Å, 2 Ba at 2.83–3.00 Å
O ×4 at 0.4822 0.7047 0.1109; neighbours 1 P at 1.58 Å, 2 Bi at 2.35–2.57 Å, 1 Ba at 3.07 Å
O ×4 at 0.8323 0.2501 0.3327; neighbours 2 V at 1.80 Å, 2 Ba at 3.00 Å
O ×4 at 0.8876 0.5625 0.9668; neighbours 1 V at 1.66 Å, 3 Ba at 2.78–2.85 Å
O ×4 at 0.8914 0.5599 0.2263; neighbours 1 V at 1.66 Å, 3 Ba at 2.78–2.82 Å
O ×4 at 0.8784 0.9421 0.9682; neighbours 1 V at 1.66 Å, 3 Ba at 2.83–2.91 Å
O ×4 at 0.6186 0.0601 0.0273; neighbours 1 P at 1.53 Å, 1 Ba at 2.78 Å, 2 Bi at 2.82–2.88 Å
O ×4 at 0.6832 0.5701 0.2816; neighbours 1 V at 1.72 Å, 1 Bi at 2.26 Å, 2 Ba at 2.88–3.25 Å
O ×4 at 0.5199 0.2919 0.1217; neighbours 1 P at 1.59 Å, 2 Bi at 2.36–2.54 Å, 1 Ba at 3.10 Å
O ×4 at 0.8739 0.9405 0.2185; neighbours 1 V at 1.66 Å, 3 Ba at 2.79–2.94 Å
Volume 246.4 Å³ per formula unit, formation energy -4378 kJ/mol

### Ba4Pb3BiO12
Space group P4/mmm (No. 123), 20 atoms in the conventional cell
Cell: a = 4.270 Å, c = 17.114 Å
Ba ×2 at 0.5000 0.5000 0.8695; neighbours 12 O at 2.92–3.09 Å
Ba ×2 at 0.5000 0.5000 0.6230; neighbours 12 O at 3.00–3.08 Å
Bi ×1 at 0.0000 0.0000 0.0000; neighbours 6 O at 2.11–2.13 Å
Pb ×2 at 0.0000 0.0000 0.7489; neighbours 6 O at 2.12–2.18 Å
Pb ×1 at 0.0000 0.0000 0.5000; neighbours 6 O at 2.13 Å
O ×4 at 0.0000 0.5000 0.7531; neighbours 2 Pb at 2.14 Å, 4 Ba at 2.92–3.08 Å
O ×2 at 0.0000 0.5000 0.5000; neighbours 2 Pb at 2.13 Å, 4 Ba at 3.00 Å
O ×2 at 0.0000 0.5000 0.0000; neighbours 2 Bi at 2.13 Å, 4 Ba at 3.09 Å
O ×2 at 0.0000 0.0000 0.8766; neighbours 1 Bi at 2.11 Å, 1 Pb at 2.18 Å, 4 Ba at 3.02 Å
O ×2 at 0.0000 0.0000 0.6251; neighbours 2 Pb at 2.12–2.14 Å, 4 Ba at 3.02 Å
Volume 312.0 Å³ per formula unit, formation energy -3801 kJ/mol

### Ba4PbBi3O12
Space group C2/m (No. 12), 40 atoms in the conventional cell
Cell: a = 10.568 Å, b = 6.081 Å, c = 10.548 Å, β = 108.95 °
Ba ×4 at 0.8704 0.0000 0.1200; neighbours 12 O at 2.70–3.32 Å
Ba ×4 at 0.8751 0.5000 0.6268; neighbours 12 O at 2.74–3.51 Å
Bi ×4 at 0.7477 0.5000 0.2490; neighbours 6 O at 2.10–2.15 Å
Bi ×2 at 0.0000 0.0000 0.5000; neighbours 6 O at 2.26 Å
Pb ×2 at 0.5000 0.0000 0.0000; neighbours 6 O at 2.20 Å
O ×4 at 0.5946 0.5000 0.3360; neighbours 2 Bi at 2.10–2.26 Å, 4 Ba at 2.70–3.51 Å
O ×4 at 0.6017 0.0000 0.8470; neighbours 1 Bi at 2.15 Å, 1 Pb at 2.21 Å, 4 Ba at 2.74–3.32 Å
O ×8 at 0.6417 0.7472 0.1107; neighbours 1 Bi at 2.14 Å, 1 Pb at 2.20 Å, 4 Ba at 2.83–3.27 Å
O ×8 at 0.6481 0.2425 0.6142; neighbours 2 Bi at 2.11–2.26 Å, 4 Ba at 2.83–3.28 Å
Volume 320.5 Å³ per formula unit, formation energy -3828 kJ/mol

### Ba3PbBi2O9
Space group C2/m (No. 12), 60 atoms in the conventional cell
Cell: a = 10.546 Å, b = 6.073 Å, c = 14.948 Å, β = 90.54 °
Ba ×4 at 0.3326 0.0000 0.4160; neighbours 12 O at 2.72–3.49 Å
Ba ×4 at 0.4971 0.5000 0.7543; neighbours 12 O at 2.71–3.30 Å
Ba ×4 at 0.1661 0.5000 0.0831; neighbours 12 O at 2.75–3.41 Å
Bi ×4 at 0.3314 0.0000 0.6679; neighbours 6 O at 2.10–2.14 Å
Bi ×2 at 0.0000 0.0000 0.0000; neighbours 6 O at 2.18 Å
Bi ×2 at 0.0000 0.0000 0.5000; neighbours 6 O at 2.26 Å
Pb ×4 at 0.1656 0.5000 0.8333; neighbours 6 O at 2.16–2.21 Å
O ×4 at 0.4847 0.0000 0.2704; neighbours 1 Bi at 2.14 Å, 1 Pb at 2.21 Å, 4 Ba at 2.72–3.41 Å
O ×4 at 0.1497 0.0000 0.6093; neighbours 2 Bi at 2.10–2.26 Å, 4 Ba at 2.71–3.49 Å
O ×4 at 0.3154 0.5000 0.9331; neighbours 1 Pb at 2.16 Å, 1 Bi at 2.18 Å, 4 Ba at 2.75–3.30 Å
O ×8 at 0.2722 0.7527 0.7597; neighbours 1 Bi at 2.13 Å, 1 Pb at 2.20 Å, 4 Ba at 2.83–3.27 Å
O ×8 at 0.4358 0.2497 0.0936; neighbours 1 Pb at 2.16 Å, 1 Bi at 2.18 Å, 4 Ba at 2.82–3.23 Å
O ×8 at 0.1099 0.2579 0.4235; neighbours 2 Bi at 2.10–2.26 Å, 4 Ba at 2.83–3.28 Å
Volume 239.3 Å³ per formula unit, formation energy -2869 kJ/mol